# Crystal structures (computed, from a machine-learned potential, ±1.2 kcal/mol per atom)

### Ho4CoSn8
Space group Pmm2 (No. 25), 13 atoms in the conventional cell
Cell: a = 4.336 Å, b = 4.367 Å, c = 16.362 Å
Ho ×1 at 0.0000 0.5000 0.0954
Ho ×1 at 0.0000 0.0000 0.6054
Ho ×1 at 0.5000 0.0000 0.3926
Ho ×1 at 0.5000 0.5000 0.9007
Co ×1 at 0.0000 0.5000 0.3074
Sn ×1 at 0.0000 0.5000 0.4561
Sn ×1 at 0.0000 0.0000 0.9334
Sn ×1 at 0.5000 0.0000 0.0589
Sn ×1 at 0.5000 0.5000 0.5744
Sn ×1 at 0.0000 0.0000 0.2346
Sn ×1 at 0.0000 0.5000 0.7516
Sn ×1 at 0.5000 0.5000 0.2344
Sn ×1 at 0.5000 0.0000 0.7551
Volume 309.9 Å³ per formula unit, formation energy -196 kcal/mol

### FeCl3
Space group R-3 (No. 148), 24 atoms in the conventional cell
Cell: a = 6.040 Å, c = 17.249 Å
Fe ×6 at 0.0000 0.0000 0.3335
Cl ×18 at 0.0231 0.6893 0.4120
Volume 90.8 Å³ per formula unit, formation energy -98 kcal/mol

### HfNI
Space group R-3m (No. 166), 18 atoms in the conventional cell
Cell: a = 3.683 Å, c = 31.314 Å
Hf ×6 at 0.3333 0.6667 0.4595
I ×6 at 0.0000 0.0000 0.3898
N ×6 at 0.6667 0.3333 0.4723
Volume 61.3 Å³ per formula unit, formation energy -107 kcal/mol

### CeTiGe
Space group I4/mmm (No. 139), 12 atoms in the conventional cell
Cell: a = 4.089 Å, c = 15.848 Å
Ce ×4 at 0.0000 0.0000 0.6761
Ti ×4 at 0.5000 0.0000 0.0000
Ge ×4 at 0.0000 0.0000 0.8850
Volume 66.2 Å³ per formula unit, formation energy -48 kcal/mol

### DyFe11TiN
Space group Imm2 (No. 44), 28 atoms in the conventional cell
Cell: a = 4.779 Å, b = 8.619 Å, c = 8.557 Å
Dy ×2 at 0.0000 0.5000 0.9936
Ti ×2 at 0.0000 0.5000 0.3655
Fe ×2 at 0.5000 0.5000 0.7740
Fe ×2 at 0.5000 0.5000 0.2225
Fe ×4 at 0.0000 0.2215 0.5023
Fe ×8 at 0.2490 0.2520 0.7493
Fe ×2 at 0.0000 0.5000 0.6435
Fe ×4 at 0.5000 0.6409 0.5004
N ×2 at 0.5000 0.5000 0.9984
Volume 176.3 Å³ per formula unit, formation energy -48 kcal/mol

### ThSnI6
Space group P-31c (No. 163), 16 atoms in the conventional cell
Cell: a = 7.499 Å, c = 13.918 Å
Th ×2 at 0.6667 0.3333 0.7500
Sn ×2 at 0.0000 0.0000 0.0000
I ×12 at 0.6462 0.9881 0.6259
Volume 338.9 Å³ per formula unit, formation energy -186 kcal/mol

### LaTiI5O16
Space group P2_1/c (No. 14), 92 atoms in the conventional cell
Cell: a = 7.416 Å, b = 17.933 Å, c = 12.626 Å, β = 124.34 °
La ×4 at 0.0214 0.2334 0.7608
Ti ×4 at 0.4959 0.5020 0.2630
I ×4 at 0.5281 0.6229 0.9353
I ×4 at 0.8832 0.3675 0.9527
I ×4 at 0.0150 0.5043 0.7450
I ×4 at 0.6713 0.6787 0.3982
I ×4 at 0.3333 0.6621 0.5643
O ×4 at 0.7906 0.1996 0.5206
O ×4 at 0.3007 0.4156 0.6466
O ×4 at 0.6495 0.5877 0.8526
O ×4 at 0.0032 0.0948 0.6990
O ×4 at 0.4029 0.1648 0.9125
O ×4 at 0.2655 0.3039 0.9774
O ×4 at 0.0591 0.1760 0.9540
O ×4 at 0.2794 0.2302 0.2050
O ×4 at 0.7855 0.1829 0.3070
O ×4 at 0.9015 0.9456 0.6193
O ×4 at 0.6575 0.0680 0.3964
O ×4 at 0.3046 0.5152 0.2963
O ×4 at 0.3098 0.9370 0.0877
O ×4 at 0.6607 0.1846 0.6924
O ×4 at 0.3092 0.5227 0.8050
O ×4 at 0.8387 0.3422 0.6078
Volume 346.6 Å³ per formula unit, formation energy -611 kcal/mol

### UP3O11
Space group P2_1/c (No. 14), 120 atoms in the conventional cell
Cell: a = 9.177 Å, b = 8.682 Å, c = 21.513 Å, β = 94.43 °
U ×4 at 0.6797 0.3895 0.0943
U ×4 at 0.8100 0.6190 0.3537
P ×4 at 0.1629 0.7516 0.0538
P ×4 at 0.6417 0.2969 0.2625
P ×4 at 0.6430 0.7270 0.1916
P ×4 at 0.2037 0.5670 0.1685
P ×4 at 0.7005 0.9394 0.0935
P ×4 at 0.8522 0.7256 0.0179
O ×4 at 0.3249 0.6176 0.2196
O ×4 at 0.7676 0.2865 0.0036
O ×4 at 0.8587 0.4066 0.1298
O ×4 at 0.0526 0.6258 0.1881
O ×4 at 0.0043 0.6766 0.0524
O ×4 at 0.2452 0.6507 0.1084
O ×4 at 0.6135 0.3065 0.1945
O ×4 at 0.1563 0.9137 0.0741
O ×4 at 0.5010 0.3766 0.0592
O ×4 at 0.4949 0.3291 0.2947
O ×4 at 0.8221 0.8890 0.0514
O ×4 at 0.8719 0.7393 0.4520
O ×4 at 0.7607 0.3867 0.2962
O ×4 at 0.9950 0.6050 0.3378
O ×4 at 0.5937 0.6062 0.1462
O ×4 at 0.7361 0.8523 0.1565
O ×4 at 0.6252 0.6245 0.3697
O ×4 at 0.7422 0.6137 0.0362
O ×4 at 0.7300 0.6849 0.2493
O ×4 at 0.8076 0.8999 0.3381
O ×4 at 0.5470 0.8928 0.0636
O ×4 at 0.6930 0.3932 0.6014
Volume 213.6 Å³ per formula unit, formation energy -849 kcal/mol